# Relaxed crystal structure (computed, ±0.7 kcal/mol per atom)

### Cu9Y2Ti12O36
Space group P-3 (No. 147), 59 atoms in the conventional cell
Cell: a = 10.384 Å, c = 6.374 Å
Y ×2 at 0.3333 0.6667 0.8299; neighbours 12 O at 2.53–2.55 Å
Ti ×3 at 0.5000 0.0000 0.0000; neighbours 6 O at 1.94 Å
Ti ×6 at 0.8422 0.6808 0.3376; neighbours 6 O at 1.87–2.05 Å
Ti ×2 at 0.6667 0.3333 0.6591; neighbours 6 O at 1.91–1.98 Å
Ti ×1 at 0.0000 0.0000 0.0000; neighbours 6 O at 1.95 Å
Cu ×6 at 0.8316 0.6628 0.8401; neighbours 4 O at 1.95 Å
Cu ×3 at 0.5000 0.0000 0.5000; neighbours 4 O at 1.97 Å
O ×6 at 0.9559 0.7295 0.5886; neighbours 2 Ti at 1.90 Å, 1 Cu at 1.95 Å
O ×6 at 0.2937 0.4112 0.9105; neighbours 2 Ti at 1.95–2.01 Å, 1 Cu at 1.95 Å, 1 Y at 2.53 Å
O ×6 at 0.6263 0.0750 0.2485; neighbours 2 Ti at 1.95–2.01 Å, 1 Cu at 1.97 Å, 1 Y at 2.55 Å
O ×6 at 0.5087 0.1934 0.4845; neighbours 2 Ti at 1.91–2.05 Å, 1 Cu at 1.97 Å, 1 Y at 2.54 Å
O ×6 at 0.8346 0.8523 0.8316; neighbours 2 Ti at 1.87–1.95 Å, 1 Cu at 1.95 Å
O ×6 at 0.1761 0.5281 0.1465; neighbours 2 Ti at 1.94–1.98 Å, 1 Cu at 1.95 Å, 1 Y at 2.54 Å
Volume 595.2 Å³ per formula unit, formation energy -3553 kcal/mol
Same arrangement of atoms: Cu9Tm2Ti12O36, Cu9Gd2Ti12O36, Cu9Dy2Ti12O36, Cu9Sm2Ti12O36